Crystal structures (calculated, machine-learned potential, ±0.05 eV per atom)

### CsCoPO4
Space group P2_1 (No. 4), 28 atoms in the conventional cell
Cell: a = 9.145 Å, b = 5.463 Å, c = 9.186 Å, β = 90.41 °
Cs ×2 at 0.5017 0.9988 0.3116; neighbours 10 O at 2.98–3.66 Å
Cs ×2 at 0.0081 0.0433 0.2044; neighbours 13 O at 3.05–3.99 Å
Co ×2 at 0.8229 0.5404 0.4192; neighbours 4 O at 1.94–1.96 Å
Co ×2 at 0.6671 0.9951 0.9094; neighbours 4 O at 1.95 Å
P ×2 at 0.1922 0.5315 0.4176; neighbours 4 O at 1.52–1.55 Å
P ×2 at 0.6911 0.4964 0.0952; neighbours 4 O at 1.54 Å
O ×2 at 0.7896 0.0854 0.7452; neighbours 1 P at 1.53 Å, 1 Co at 1.95 Å, 3 Cs at 3.14–3.53 Å
O ×2 at 0.9689 0.0084 0.5455; neighbours 1 P at 1.52 Å, 1 Co at 1.94 Å, 3 Cs at 3.16–3.72 Å
O ×2 at 0.7359 0.2371 0.4921; neighbours 1 P at 1.54 Å, 1 Co at 1.96 Å, 4 Cs at 3.00–3.99 Å
O ×2 at 0.5356 0.5189 0.1562; neighbours 1 P at 1.54 Å, 1 Co at 1.95 Å, 2 Cs at 3.00–3.20 Å
O ×2 at 0.8008 0.5892 0.2101; neighbours 1 P at 1.54 Å, 1 Co at 1.95 Å, 3 Cs at 3.12–3.66 Å
O ×2 at 0.7258 0.2268 0.0614; neighbours 1 P at 1.54 Å, 1 Co at 1.96 Å, 3 Cs at 3.06–3.87 Å
O ×2 at 0.2692 0.2885 0.4577; neighbours 1 P at 1.55 Å, 1 Co at 1.96 Å, 3 Cs at 2.98–3.58 Å
O ×2 at 0.7080 0.6511 0.9564; neighbours 1 P at 1.54 Å, 1 Co at 1.96 Å, 2 Cs at 3.05–3.22 Å
Volume 114.7 Å³ per formula unit, formation energy -16.04 eV per formula unit

---

### Cs2CoS2O14
Space group P2_1 (No. 4), 38 atoms in the conventional cell
Cell: a = 5.650 Å, b = 12.176 Å, c = 9.707 Å, β = 98.30 °
Cs ×2 at 0.2938 0.6402 0.9012; neighbours 13 O at 3.05–3.90 Å
Cs ×2 at 0.6867 0.3570 0.6028; neighbours 13 O at 3.05–3.90 Å
Co ×2 at 0.9896 0.5016 0.2527; neighbours 6 O at 1.77–1.79 Å
S ×2 at 0.2620 0.3269 0.8593; neighbours 4 O at 1.44–1.51 Å
S ×2 at 0.7193 0.6704 0.6460; neighbours 4 O at 1.44–1.51 Å
O ×2 at 0.0326 0.2799 0.8944; neighbours 1 S at 1.50 Å, 2 Cs at 3.33–3.36 Å
O ×2 at 0.9499 0.7167 0.6116; neighbours 1 S at 1.50 Å, 2 Cs at 3.31–3.56 Å
O ×2 at 0.2421 0.0905 0.2424; neighbours 1 S at 1.45 Å, 3 Cs at 3.20 Å
O ×2 at 0.7789 0.9057 0.2533; neighbours 1 S at 1.45 Å, 3 Cs at 3.19–3.22 Å
O ×2 at 0.9491 0.3744 0.1636; neighbours 1 Co at 1.77 Å, 1 Cs at 3.19 Å
O ×2 at 0.0319 0.6300 0.3410; neighbours 1 Co at 1.78 Å, 1 Cs at 3.20 Å
O ×2 at 0.3266 0.3821 0.9984; neighbours 1 S at 1.51 Å, 2 Cs at 3.28–3.69 Å
O ×2 at 0.6537 0.6164 0.5062; neighbours 1 S at 1.51 Å, 2 Cs at 3.29–3.58 Å
O ×2 at 0.7297 0.0505 0.7852; neighbours 1 Co at 1.78 Å, 1 Cs at 3.25 Å
O ×2 at 0.2943 0.9570 0.7100; neighbours 1 Co at 1.78 Å, 1 Cs at 3.29 Å
O ×2 at 0.1906 0.4695 0.4060; neighbours 1 Co at 1.78 Å, 2 Cs at 3.44–3.90 Å
O ×2 at 0.7863 0.5337 0.0990; neighbours 1 Co at 1.79 Å, 2 Cs at 3.40–3.90 Å
O ×2 at 0.4328 0.2430 0.8368; neighbours 1 S at 1.44 Å, 2 Cs at 3.05–3.18 Å
O ×2 at 0.5504 0.7548 0.6693; neighbours 1 S at 1.44 Å, 2 Cs at 3.05–3.17 Å
Volume 330.4 Å³ per formula unit, formation energy -12.02 eV per formula unit

---

### Cs2CoSiO4
Space group Cmc2_1 (No. 36), 32 atoms in the conventional cell
Cell: a = 5.797 Å, b = 12.402 Å, c = 8.062 Å
Cs ×4 at 0.5000 0.9275 0.7709; neighbours 10 O at 2.95–3.94 Å
Cs ×4 at 0.0000 0.9088 0.4200; neighbours 10 O at 3.06–3.74 Å
Co ×4 at 0.0000 0.7056 0.6930; neighbours 4 O at 1.92–2.03 Å
Si ×4 at 0.0000 0.8044 0.9794; neighbours 4 O at 1.63–1.65 Å
O ×4 at 0.0000 0.8555 0.7904; neighbours 1 Si at 1.65 Å, 1 Co at 2.02 Å, 4 Cs at 3.04–3.10 Å
O ×4 at 0.0000 0.6741 0.9398; neighbours 1 Si at 1.65 Å, 1 Co at 2.03 Å, 4 Cs at 2.95–3.35 Å
O ×8 at 0.2283 0.8444 0.0800; neighbours 1 Si at 1.63 Å, 1 Co at 1.92 Å, 6 Cs at 3.12–3.94 Å
Volume 144.9 Å³ per formula unit, formation energy -18.38 eV per formula unit

---

### Cs2CoS2
Space group Ibam (No. 72), 20 atoms in the conventional cell
Cell: a = 7.156 Å, b = 13.678 Å, c = 6.294 Å
Cs ×8 at 0.3379 0.8498 0.0000; neighbours 6 S at 3.46–3.71 Å
Co ×4 at 0.5000 0.5000 0.7500; neighbours 4 S at 2.35 Å
S ×8 at 0.3308 0.5926 0.0000; neighbours 2 Co at 2.35 Å, 6 Cs at 3.46–3.71 Å
Volume 154.0 Å³ per formula unit, formation energy -5.32 eV per formula unit

---

### CsCo2S2
Space group I4/mmm (No. 139), 10 atoms in the conventional cell
Cell: a = 3.777 Å, c = 13.873 Å
Cs ×2 at 0.0000 0.0000 0.0000; neighbours 8 S at 3.48 Å
Co ×4 at 0.5000 0.0000 0.7500; neighbours 4 S at 2.26 Å
S ×4 at 0.5000 0.5000 0.8389; neighbours 4 Co at 2.26 Å, 4 Cs at 3.48 Å
Volume 99.0 Å³ per formula unit, formation energy -3.76 eV per formula unit

---

### Cs2CoSe2
Space group Ibam (No. 72), 20 atoms in the conventional cell
Cell: a = 7.365 Å, b = 14.154 Å, c = 6.569 Å
Cs ×8 at 0.1648 0.8520 0.5000; neighbours 6 Se at 3.58–3.81 Å
Co ×4 at 0.0000 0.5000 0.7500; neighbours 4 Se at 2.47 Å
Se ×8 at 0.6722 0.9048 0.5000; neighbours 2 Co at 2.47 Å, 6 Cs at 3.58–3.81 Å
Volume 171.2 Å³ per formula unit, formation energy -5.12 eV per formula unit

---

### CsCoYbSe3
Space group Cmcm (No. 63), 24 atoms in the conventional cell
Cell: a = 4.076 Å, b = 15.709 Å, c = 10.719 Å
Cs ×4 at 0.0000 0.2404 0.7500; neighbours 8 Se at 3.57–3.83 Å
Yb ×4 at 0.0000 0.5000 0.0000; neighbours 6 Se at 2.81 Å
Co ×4 at 0.5000 0.4627 0.7500; neighbours 4 Se at 2.41–2.49 Å
Se ×4 at 0.5000 0.0535 0.7500; neighbours 2 Co at 2.49 Å, 2 Yb at 2.81 Å, 2 Cs at 3.57 Å
Se ×8 at 0.5000 0.3830 0.9423; neighbours 1 Co at 2.41 Å, 2 Yb at 2.81 Å, 3 Cs at 3.66–3.83 Å
Volume 171.6 Å³ per formula unit, formation energy -8.02 eV per formula unit

---

### Co3Cu
Space group I4/mmm (No. 139), 8 atoms in the conventional cell
Cell: a = 3.540 Å, c = 7.062 Å
Co ×4 at 0.0000 0.5000 0.2500; neighbours 8 Co at 2.50 Å, 4 Cu at 2.50 Å
Co ×2 at 0.5000 0.5000 0.0000; neighbours 8 Co at 2.50 Å, 4 Cu at 2.50 Å
Cu ×2 at 0.0000 0.0000 0.0000; neighbours 12 Co at 2.50 Å
Volume 44.3 Å³ per formula unit, formation energy 0.41 eV per formula unit